## Relaxed crystal structures (computed, ±0.05 eV per atom)

Eu3Nb
Space group I4/mmm (No. 139), 8 atoms in the conventional cell
Cell: a = 5.723 Å, c = 8.032 Å
Eu ×4 at 0.0000 0.5000 0.2500; neighbours 10 Eu at 3.50–4.05 Å, 4 Nb at 3.50 Å
Eu ×2 at 0.0000 0.0000 0.5000; neighbours 8 Eu at 3.50 Å, 6 Nb at 4.02–4.05 Å
Nb ×2 at 0.5000 0.5000 0.5000; neighbours 14 Eu at 3.50–4.05 Å
Volume 131.5 Å³ per formula unit, formation energy 2.69 eV per formula unit

MnAl2H18P2O18
Space group P-1 (No. 2), 41 atoms in the conventional cell
Cell: a = 5.220 Å, b = 6.914 Å, c = 10.284 Å, α = 96.97 °, β = 101.61 °, γ = 110.45 °
Mn ×1 at 0.0000 0.0000 0.0000; neighbours 6 O at 2.15–2.18 Å
Al ×1 at 0.5000 0.0000 0.5000; neighbours 6 O at 1.88–1.93 Å
Al ×1 at 0.5000 0.5000 0.5000; neighbours 6 O at 1.85–1.97 Å
P ×2 at 0.9878 0.0768 0.3364; neighbours 4 O at 1.53 Å
H ×2 at 0.1682 0.6724 0.5114; neighbours 1 O at 0.97 Å
H ×2 at 0.3915 0.3043 0.6718; neighbours 1 O at 0.99 Å
H ×2 at 0.3180 0.4971 0.7200; neighbours 1 O at 0.99 Å
H ×2 at 0.6745 0.5766 0.8962; neighbours 1 O at 0.96 Å
H ×2 at 0.8044 0.5946 0.0487; neighbours 1 O at 0.97 Å
H ×2 at 0.6935 0.0713 0.7946; neighbours 1 O at 0.98 Å
H ×2 at 0.4634 0.0167 0.8727; neighbours 1 O at 0.98 Å
H ×2 at 0.9182 0.3482 0.1868; neighbours 1 O at 0.98 Å
H ×2 at 0.0907 0.5793 0.2648; neighbours 1 O at 0.97 Å
O ×2 at 0.1864 0.9567 0.3523; neighbours 1 P at 1.54 Å, 1 Al at 1.90 Å
O ×2 at 0.1294 0.2982 0.4279; neighbours 1 P at 1.53 Å, 1 Al at 1.88 Å
O ×2 at 0.9080 0.0937 0.1875; neighbours 1 P at 1.53 Å, 1 Mn at 2.16 Å
O ×2 at 0.2864 0.0443 0.6250; neighbours 1 P at 1.54 Å, 1 Al at 1.93 Å
O ×2 at 0.3560 0.7092 0.4968; neighbours 1 H at 0.97 Å, 2 Al at 1.85–1.88 Å
O ×2 at 0.4592 0.4601 0.6826; neighbours 2 H at 0.99 Å, 1 Al at 1.97 Å
O ×2 at 0.7376 0.6696 0.9840; neighbours 2 H at 0.96 Å, 1 Mn at 2.18 Å
O ×2 at 0.6685 0.0782 0.8865; neighbours 2 H at 0.98 Å, 1 Mn at 2.15 Å
O ×2 at 0.9177 0.4912 0.1968; neighbours 2 H at 0.97–0.98 Å
Volume 333.1 Å³ per formula unit, formation energy -71.44 eV per formula unit

In2S3
Space group P1 (No. 1), 20 atoms in the conventional cell
Cell: a = 7.354 Å, b = 7.746 Å, c = 9.364 Å, α = 89.83 °, β = 89.93 °, γ = 61.71 °
In ×1 at 0.2666 0.4664 0.3060; neighbours 5 S at 2.45–2.63 Å
In ×1 at 0.1258 0.7475 0.6962; neighbours 4 S at 2.37–2.61 Å
In ×1 at 0.8792 0.2417 0.6175; neighbours 5 S at 2.39–2.68 Å
In ×1 at 0.8095 0.3808 0.1996; neighbours 6 S at 2.52–3.07 Å
In ×1 at 0.2774 0.9463 0.2458; neighbours 6 S at 2.50–2.94 Å
In ×1 at 0.5860 0.8275 0.6381; neighbours 4 S at 2.43–2.49 Å
In ×1 at 0.7751 0.9470 0.2462; neighbours 6 S at 2.50–2.95 Å
In ×1 at 0.3173 0.3654 0.9611; neighbours 4 S at 2.38–2.53 Å
S ×1 at 0.7695 0.9974 0.7384; neighbours 3 In at 2.44–2.64 Å
S ×1 at 0.1048 0.7893 0.4189; neighbours 4 In at 2.45–2.68 Å
S ×1 at 0.2331 0.9971 0.7386; neighbours 3 In at 2.44–2.64 Å
S ×1 at 0.9750 0.0495 0.0814; neighbours 3 In at 2.50–2.52 Å
S ×1 at 0.6362 0.2627 0.3985; neighbours 4 In at 2.56–2.68 Å
S ×1 at 0.3014 0.4006 0.7086; neighbours 2 In at 2.37 Å
S ×1 at 0.7414 0.5215 0.7709; neighbours 2 In at 2.39–2.43 Å
S ×1 at 0.1007 0.2621 0.3982; neighbours 4 In at 2.56–2.67 Å
S ×1 at 0.4471 0.5640 0.1016; neighbours 4 In at 2.52–2.94 Å
S ×1 at 0.9891 0.5639 0.1017; neighbours 4 In at 2.52–2.95 Å
S ×1 at 0.6202 0.7586 0.3768; neighbours 4 In at 2.49–3.07 Å
S ×1 at 0.4820 0.0359 0.0686; neighbours 3 In at 2.46–2.55 Å
Volume 117.4 Å³ per formula unit, formation energy -3.30 eV per formula unit

CaSn6S13
Space group P-1 (No. 2), 40 atoms in the conventional cell
Cell: a = 9.483 Å, b = 9.505 Å, c = 11.810 Å, α = 76.33 °, β = 88.27 °, γ = 60.92 °
Ca ×2 at 0.6305 0.4113 0.8291; neighbours 8 S at 2.88–3.57 Å
Sn ×2 at 0.3198 0.0538 0.7612; neighbours 6 S at 2.44–2.69 Å
Sn ×2 at 0.1009 0.8302 0.7872; neighbours 6 S at 2.43–3.32 Å
Sn ×2 at 0.7913 0.6403 0.0225; neighbours 6 S at 2.42–2.70 Å
Sn ×2 at 0.7566 0.7780 0.7266; neighbours 6 S at 2.46–2.66 Å
Sn ×2 at 0.5822 0.2725 0.5086; neighbours 6 S at 2.46–2.62 Å
Sn ×2 at 0.1339 0.5866 0.4931; neighbours 6 S at 2.47–2.58 Å
S ×2 at 0.8367 0.8787 0.8777; neighbours 3 Sn at 2.50–2.70 Å
S ×2 at 0.5520 0.7502 0.8583; neighbours 3 Sn at 2.53–2.65 Å, 1 Ca at 3.04 Å
S ×2 at 0.3932 0.4887 0.6233; neighbours 3 Sn at 2.54–2.62 Å, 1 Ca at 3.06 Å
S ×2 at 0.3088 0.5719 0.9155; neighbours 2 Sn at 2.43–2.57 Å, 2 Ca at 2.95–3.14 Å
S ×2 at 0.1023 0.3562 0.6310; neighbours 3 Sn at 2.47–2.69 Å
S ×2 at 0.1103 0.0310 0.8784; neighbours 2 Sn at 2.44 Å
S ×2 at 0.5278 0.0466 0.6163; neighbours 3 Sn at 2.48–2.56 Å
S ×2 at 0.8098 0.2046 0.6457; neighbours 3 Sn at 2.46–3.32 Å, 1 Ca at 3.16 Å
S ×2 at 0.2483 0.9156 0.6276; neighbours 3 Sn at 2.53–2.60 Å
S ×2 at 0.4136 0.1864 0.8695; neighbours 2 Sn at 2.42–2.44 Å, 1 Ca at 3.57 Å
S ×2 at 0.9755 0.7931 0.6175; neighbours 3 Sn at 2.46–2.58 Å
S ×2 at 0.9321 0.4776 0.8703; neighbours 3 Sn at 2.53–2.66 Å, 1 Ca at 3.29 Å
S ×2 at 0.6795 0.6115 0.6244; neighbours 3 Sn at 2.54–2.57 Å, 1 Ca at 2.88 Å
Volume 449.7 Å³ per formula unit, formation energy -11.51 eV per formula unit

V2P5O16
Space group Pc (No. 7), 46 atoms in the conventional cell
Cell: a = 5.003 Å, b = 6.685 Å, c = 18.591 Å, β = 90.98 °
V ×2 at 0.2553 0.8159 0.9095; neighbours 6 O at 1.82–1.99 Å
V ×2 at 0.7517 0.8179 0.5929; neighbours 6 O at 1.94–2.02 Å
P ×2 at 0.7589 0.1248 0.9221; neighbours 4 O at 1.49–1.61 Å
P ×2 at 0.7409 0.5336 0.8688; neighbours 4 O at 1.49–1.59 Å
P ×2 at 0.0006 0.7346 0.7509; neighbours 4 O at 1.48–1.58 Å
P ×2 at 0.2635 0.5385 0.6318; neighbours 4 O at 1.48–1.60 Å
P ×2 at 0.2309 0.1262 0.5775; neighbours 4 O at 1.48–1.59 Å
O ×2 at 0.6627 0.2177 0.9900; neighbours 1 P at 1.49 Å, 1 V at 1.97 Å
O ×2 at 0.0442 0.0469 0.9261; neighbours 1 P at 1.52 Å, 1 V at 1.90 Å
O ×2 at 0.9442 0.6325 0.9163; neighbours 1 P at 1.49 Å, 1 V at 1.99 Å
O ×2 at 0.4542 0.5755 0.8847; neighbours 1 P at 1.50 Å, 1 V at 1.95 Å
O ×2 at 0.5683 0.9724 0.8892; neighbours 1 P at 1.52 Å, 1 V at 1.93 Å
O ×2 at 0.7769 0.3017 0.8636; neighbours 2 P at 1.56–1.61 Å
O ×2 at 0.1552 0.8415 0.8087; neighbours 1 P at 1.50 Å, 1 V at 1.94 Å
O ×2 at 0.7908 0.5908 0.7873; neighbours 2 P at 1.58 Å
O ×2 at 0.1978 0.5834 0.7140; neighbours 2 P at 1.58–1.60 Å
O ×2 at 0.8604 0.8606 0.6970; neighbours 1 P at 1.48 Å, 1 V at 2.02 Å
O ×2 at 0.2214 0.3068 0.6327; neighbours 2 P at 1.56–1.59 Å
O ×2 at 0.4258 0.9808 0.6083; neighbours 1 P at 1.48 Å, 1 V at 1.99 Å
O ×2 at 0.5535 0.5775 0.6217; neighbours 1 P at 1.49 Å, 1 V at 1.97 Å
O ×2 at 0.0696 0.6395 0.5828; neighbours 1 P at 1.48 Å, 1 V at 2.00 Å
O ×2 at 0.9474 0.0580 0.5691; neighbours 1 P at 1.50 Å, 1 V at 1.94 Å
O ×2 at 0.3258 0.2169 0.5049; neighbours 1 P at 1.56 Å, 1 V at 1.82 Å
Volume 310.8 Å³ per formula unit, formation energy -56.93 eV per formula unit

MgWTe3O12
Space group P1 (No. 1), 17 atoms in the conventional cell
Cell: a = 4.790 Å, b = 5.128 Å, c = 9.025 Å, α = 94.37 °, β = 93.07 °, γ = 91.12 °
Mg ×1 at 0.0054 0.5002 0.2836; neighbours 6 O at 2.01–2.18 Å
Te ×1 at 0.5008 0.0066 0.4059; neighbours 6 O at 1.83–1.99 Å
Te ×1 at 0.0347 0.4850 0.8744; neighbours 3 O at 1.85–1.97 Å
Te ×1 at 0.5361 0.5344 0.5900; neighbours 6 O at 1.88–1.98 Å
W ×1 at 0.9142 0.9854 0.0857; neighbours 6 O at 1.71–2.40 Å
O ×1 at 0.2345 0.8438 0.2759; neighbours 1 Te at 1.83 Å, 1 Mg at 2.07 Å, 1 W at 2.40 Å
O ×1 at 0.3282 0.8435 0.5732; neighbours 2 Te at 1.90–1.99 Å
O ×1 at 0.1806 0.8088 0.9496; neighbours 1 Te at 1.85 Å, 1 W at 2.00 Å
O ×1 at 0.7304 0.6939 0.4304; neighbours 2 Te at 1.98 Å, 1 Mg at 2.12 Å
O ×1 at 0.7807 0.6617 0.1216; neighbours 1 W at 1.82 Å, 1 Mg at 2.01 Å
O ×1 at 0.8212 0.6746 0.7251; neighbours 2 Te at 1.88–1.97 Å
O ×1 at 0.3335 0.4086 0.7447; neighbours 2 Te at 1.89–1.92 Å
O ×1 at 0.1557 0.2738 0.1119; neighbours 1 W at 1.85 Å, 1 Mg at 2.04 Å
O ×1 at 0.2881 0.3338 0.4372; neighbours 2 Te at 1.98 Å, 1 Mg at 2.12 Å
O ×1 at 0.6841 0.0837 0.9505; neighbours 1 W at 1.71 Å
O ×1 at 0.7324 0.2140 0.5617; neighbours 2 Te at 1.92–1.97 Å
O ×1 at 0.7392 0.1484 0.2721; neighbours 1 Te at 1.88 Å, 1 W at 2.05 Å, 1 Mg at 2.18 Å
Volume 220.6 Å³ per formula unit, formation energy -25.69 eV per formula unit